## Crystal structures (calculated, ±0.05 eV/atom)

Li2Ta2O3F6
Space group P3_121 (No. 152), 39 atoms in the conventional cell
Cell: a = 5.575 Å, c = 20.857 Å
Li ×6 at 0.4491 0.4524 0.1419; neighbours 5 F at 1.84–2.22 Å
Ta ×6 at 0.7829 0.1143 0.0462; neighbours 3 O at 1.87–1.92 Å, 3 F at 1.95–2.02 Å
O ×3 at 0.1017 0.0000 0.3333; neighbours 2 Ta at 1.89 Å
O ×6 at 0.5095 0.5822 0.6760; neighbours 2 Ta at 1.87–1.92 Å
F ×6 at 0.3632 0.7048 0.5570; neighbours 2 Li at 1.90–2.22 Å, 1 Ta at 1.99 Å
F ×6 at 0.1573 0.8755 0.7627; neighbours 1 Li at 1.84 Å, 1 Ta at 1.95 Å
F ×6 at 0.8315 0.6368 0.8826; neighbours 2 Li at 1.90–2.00 Å, 1 Ta at 2.02 Å
Volume 187.1 Å³ per formula unit, formation energy −3.278 eV/atom

---

Ca2NiWO6
Space group P2_1/c (No. 14), 20 atoms in the conventional cell
Cell: a = 5.369 Å, b = 5.527 Å, c = 9.313 Å, β = 124.84 °
Ca ×4 at 0.7356 0.9474 0.2478; neighbours 9 O at 2.32–3.12 Å
Ni ×2 at 0.5000 0.5000 0.0000; neighbours 6 O at 2.04–2.07 Å
W ×2 at 0.0000 0.5000 0.5000; neighbours 6 O at 1.91 Å
O ×4 at 0.2397 0.7151 0.0482; neighbours 1 W at 1.92 Å, 1 Ni at 2.07 Å, 3 Ca at 2.35–2.70 Å
O ×4 at 0.6689 0.8051 0.9569; neighbours 1 W at 1.91 Å, 1 Ni at 2.06 Å, 3 Ca at 2.34–2.64 Å
O ×4 at 0.8467 0.5264 0.2584; neighbours 1 W at 1.91 Å, 1 Ni at 2.04 Å, 3 Ca at 2.32–3.12 Å
Volume 113.4 Å³ per formula unit, formation energy −2.643 eV/atom

---

Ca2Ir2Si
Space group C2/c (No. 15), 20 atoms in the conventional cell
Cell: a = 9.683 Å, b = 5.796 Å, c = 7.268 Å, β = 100.40 °
Ca ×8 at 0.3539 0.3694 0.8599; neighbours 6 Ir at 2.99–3.10 Å, 3 Si at 3.08–3.41 Å, 7 Ca at 3.40–3.94 Å
Si ×4 at 0.0000 0.5681 0.2500; neighbours 4 Ir at 2.38–2.40 Å, 6 Ca at 3.08–3.41 Å
Ir ×8 at 0.1316 0.6405 0.0095; neighbours 2 Si at 2.38–2.40 Å, 2 Ir at 2.65–3.01 Å, 6 Ca at 2.99–3.10 Å
Volume 100.3 Å³ per formula unit, formation energy −0.615 eV/atom

---

Mg6HfGa
Space group Amm2 (No. 38), 16 atoms in the conventional cell
Cell: a = 4.878 Å, b = 6.275 Å, c = 11.006 Å
Hf ×2 at 0.5000 0.5000 0.1783; neighbours 2 Ga at 2.89 Å, 10 Mg at 3.08–3.23 Å
Mg ×4 at 0.0000 0.2533 0.0821; neighbours 8 Mg at 3.01–3.20 Å, 1 Ga at 3.03 Å, 2 Hf at 3.08 Å
Mg ×2 at 0.0000 0.0000 0.3280; neighbours 10 Mg at 3.01–3.20 Å, 2 Ga at 3.14 Å
Mg ×4 at 0.5000 0.7497 0.4214; neighbours 8 Mg at 3.01–3.20 Å, 2 Hf at 3.10–3.23 Å, 2 Ga at 3.11 Å
Mg ×2 at 0.5000 0.0000 0.1676; neighbours 10 Mg at 3.01–3.20 Å, 2 Hf at 3.14 Å
Ga ×2 at 0.0000 0.5000 0.3190; neighbours 2 Hf at 2.89 Å, 8 Mg at 3.03–3.14 Å
Volume 168.4 Å³ per formula unit, formation energy 0.017 eV/atom

---

## Crystal structures (±5 kJ/mol per atom)

MgTa4As4O20
Space group P1 (No. 1), 29 atoms in the conventional cell
Cell: a = 5.307 Å, b = 6.858 Å, c = 11.890 Å, α = 95.44 °, β = 92.05 °, γ = 90.30 °
Mg ×1 at 0.5709 0.8423 0.3273; neighbours 4 O at 1.91–2.05 Å
Ta ×1 at 0.7391 0.8661 0.0384; neighbours 6 O at 1.89–2.05 Å
Ta ×1 at 0.2330 0.1946 0.9489; neighbours 6 O at 1.90–2.00 Å
Ta ×1 at 0.2311 0.2560 0.4665; neighbours 5 O at 1.85–2.07 Å
Ta ×1 at 0.7421 0.6135 0.5704; neighbours 6 O at 1.79–2.12 Å
As ×1 at 0.7081 0.4685 0.8456; neighbours 4 O at 1.64–1.68 Å
As ×1 at 0.2344 0.5953 0.1403; neighbours 4 O at 1.66–1.69 Å
As ×1 at 0.2592 0.9109 0.6756; neighbours 4 O at 1.65–1.71 Å
As ×1 at 0.7300 0.2214 0.2739; neighbours 3 O at 1.78–1.80 Å
O ×1 at 0.7020 0.9834 0.1994; neighbours 1 As at 1.78 Å, 1 Mg at 2.02 Å, 1 Ta at 2.02 Å
O ×1 at 0.2137 0.0494 0.7946; neighbours 1 As at 1.65 Å, 1 Ta at 2.00 Å
O ×1 at 0.3269 0.6398 0.2747; neighbours 1 As at 1.66 Å, 1 Mg at 1.94 Å
O ×1 at 0.7192 0.4369 0.7073; neighbours 1 As at 1.64 Å, 1 Ta at 2.12 Å
O ×1 at 0.4255 0.7153 0.0611; neighbours 1 As at 1.67 Å, 1 Ta at 1.99 Å
O ×1 at 0.4201 0.4077 0.8836; neighbours 1 As at 1.67 Å, 1 Ta at 1.99 Å
O ×1 at 0.5312 0.1340 0.3786; neighbours 1 As at 1.80 Å, 1 Mg at 2.05 Å, 1 Ta at 2.07 Å
O ×1 at 0.9210 0.3312 0.9078; neighbours 1 As at 1.67 Å, 1 Ta at 1.98 Å
O ×1 at 0.5433 0.8138 0.6711; neighbours 1 As at 1.65 Å, 1 Ta at 2.06 Å
O ×1 at 0.9331 0.6572 0.1181; neighbours 1 As at 1.67 Å, 1 Ta at 2.05 Å
O ×1 at 0.0424 0.7365 0.6581; neighbours 1 As at 1.65 Å, 1 Ta at 2.01 Å
O ×1 at 0.0376 0.1753 0.3298; neighbours 1 As at 1.78 Å, 1 Ta at 1.93 Å
O ×1 at 0.7606 0.7561 0.4520; neighbours 1 Ta at 1.79 Å, 1 Mg at 1.91 Å
O ×1 at 0.2348 0.0568 0.5673; neighbours 1 As at 1.71 Å, 1 Ta at 1.90 Å
O ×1 at 0.2548 0.3537 0.0979; neighbours 1 As at 1.69 Å, 1 Ta at 1.99 Å
O ×1 at 0.7675 0.7033 0.8949; neighbours 1 As at 1.68 Å, 1 Ta at 1.96 Å
O ×1 at 0.0384 0.0052 0.0172; neighbours 2 Ta at 1.89–1.91 Å
O ×1 at 0.9515 0.3967 0.5151; neighbours 2 Ta at 1.85–1.94 Å
O ×1 at 0.5389 0.0647 0.9809; neighbours 2 Ta at 1.89 Å
O ×1 at 0.4397 0.4710 0.5092; neighbours 2 Ta at 1.86–1.96 Å
Volume 430.5 Å³ per formula unit, formation energy -6475 kJ/mol

LiY2Hg
Space group Fm-3m (No. 225), 16 atoms in the conventional cell
Cell: a = 7.321 Å
Li ×4 at 0.0000 0.5000 0.0000; neighbours 8 Y at 3.17 Å
Y ×8 at 0.2500 0.2500 0.2500; neighbours 4 Hg at 3.17 Å, 4 Li at 3.17 Å, 6 Y at 3.66 Å
Hg ×4 at 0.0000 0.0000 0.0000; neighbours 8 Y at 3.17 Å
Volume 98.1 Å³ per formula unit, formation energy -129 kJ/mol
Same arrangement of atoms: BeSc2Os, MgY2Ga, Tm2RuAl, Ba2ZnCd